## Crystal structures (computed, ±3 kJ/mol per atom)

Li9Co7O16
Space group P2/m (No. 10), 32 atoms in the conventional cell
Cell: a = 4.843 Å, b = 5.601 Å, c = 9.410 Å, β = 99.72 °
Li ×4 at 0.2470 0.7556 0.2463; neighbours 6 O at 2.06–2.11 Å
Li ×2 at 0.2475 0.5000 0.7507; neighbours 6 O at 1.99–2.09 Å
Li ×2 at 0.7578 0.0000 0.2450; neighbours 6 O at 1.97–2.12 Å
Li ×1 at 0.0000 0.0000 0.0000; neighbours 6 O at 1.99–2.03 Å
Co ×2 at 0.5000 0.7536 0.0000; neighbours 6 O at 1.87–1.93 Å
Co ×1 at 0.5000 0.5000 0.5000; neighbours 6 O at 1.91 Å
Co ×1 at 0.5000 0.0000 0.5000; neighbours 6 O at 1.91 Å
Co ×2 at 0.0000 0.2502 0.5000; neighbours 6 O at 1.91 Å
Co ×1 at 0.0000 0.5000 0.0000; neighbours 6 O at 1.87–1.90 Å
O ×2 at 0.3956 0.0000 0.1137; neighbours 2 Co at 1.87 Å, 4 Li at 1.97–2.06 Å
O ×4 at 0.3695 0.7500 0.6094; neighbours 3 Co at 1.91 Å, 3 Li at 2.08–2.12 Å
O ×2 at 0.3677 0.5000 0.1101; neighbours 3 Co at 1.90–1.93 Å, 3 Li at 2.07–2.09 Å
O ×4 at 0.8630 0.7348 0.1110; neighbours 2 Co at 1.87–1.89 Å, 4 Li at 1.99–2.07 Å
O ×2 at 0.8694 0.5000 0.6094; neighbours 3 Co at 1.91 Å, 3 Li at 2.07–2.11 Å
O ×2 at 0.8694 0.0000 0.6104; neighbours 3 Co at 1.91 Å, 3 Li at 2.07 Å
Volume 251.6 Å³ per formula unit, formation energy -5401 kJ/mol

LiCo5O8
Space group P4_332 (No. 212), 56 atoms in the conventional cell
Cell: a = 7.998 Å
Li ×4 at 0.1250 0.8750 0.3750; neighbours 6 O at 2.02 Å
Co ×8 at 0.0026 0.0026 0.0026; neighbours 4 O at 1.85–1.92 Å
Co ×12 at 0.1243 0.1257 0.6250; neighbours 6 O at 1.88–1.91 Å
O ×24 at 0.1271 0.3888 0.1088; neighbours 3 Co at 1.85–1.89 Å, 1 Li at 2.02 Å
O ×8 at 0.1360 0.3640 0.6360; neighbours 4 Co at 1.91 Å
Volume 127.9 Å³ per formula unit, formation energy -1850 kJ/mol
Same arrangement of atoms: NaV5O8, LiFe5O8, LiAl5O8, LiGa5O8

Li7Co5O12
Space group P-1 (No. 2), 24 atoms in the conventional cell
Cell: a = 2.800 Å, b = 7.497 Å, c = 9.822 Å, α = 69.79 °, β = 89.95 °, γ = 79.35 °
Li ×2 at 0.0010 0.0055 0.2382; neighbours 6 O at 2.03–2.18 Å
Li ×2 at 0.3328 0.3318 0.5831; neighbours 6 O at 1.97–2.10 Å
Li ×2 at 0.6584 0.6703 0.9191; neighbours 6 O at 1.95–2.14 Å
Li ×1 at 0.5000 0.0000 0.0000; neighbours 6 O at 2.00–2.03 Å
Co ×2 at 0.1700 0.6742 0.1626; neighbours 6 O at 1.78–1.95 Å
Co ×1 at 0.5000 0.0000 0.5000; neighbours 6 O at 1.91 Å
Co ×2 at 0.8353 0.3338 0.3332; neighbours 6 O at 1.90 Å
O ×2 at 0.5897 0.8149 0.2060; neighbours 2 Co at 1.86–1.90 Å, 4 Li at 1.97–2.09 Å
O ×2 at 0.9213 0.1586 0.5294; neighbours 3 Co at 1.91 Å, 3 Li at 2.08–2.18 Å
O ×2 at 0.2472 0.4895 0.8616; neighbours 3 Co at 1.90–1.92 Å, 3 Li at 2.06–2.14 Å
O ×2 at 0.9117 0.1839 0.0263; neighbours 1 Co at 1.78 Å, 5 Li at 1.95–2.03 Å
O ×2 at 0.2571 0.4920 0.3630; neighbours 3 Co at 1.91–1.95 Å, 3 Li at 2.07–2.10 Å
O ×2 at 0.5861 0.8248 0.6970; neighbours 3 Co at 1.91 Å, 3 Li at 2.08–2.12 Å
Volume 189.7 Å³ per formula unit, formation energy -3994 kJ/mol